## Crystal structures (calculated, ±0.07 eV per atom)

### TiVOs2
Space group Pm (No. 6), 4 atoms in the conventional cell
Cell: a = 2.707 Å, b = 4.271 Å, c = 5.023 Å, β = 102.31 °
Ti ×1 at 0.2556 0.0000 0.0043; neighbours 8 Os at 2.56–3.21 Å, 4 V at 2.66–3.05 Å, 2 Ti at 2.71 Å
V ×1 at 0.5004 0.5000 0.7429; neighbours 8 Os at 2.55–3.16 Å, 4 Ti at 2.66–3.05 Å, 2 V at 2.71 Å
Os ×1 at 0.7227 0.0000 0.5171; neighbours 4 V at 2.55–3.04 Å, 4 Ti at 2.56–3.21 Å, 6 Os at 2.71–3.00 Å
Os ×1 at 0.0213 0.5000 0.2356; neighbours 4 V at 2.57–3.16 Å, 4 Ti at 2.57–3.03 Å, 6 Os at 2.71–3.00 Å
Volume 56.7 Å³ per formula unit, formation energy -0.92 eV per formula unit

### RbSnF3
Space group P1 (No. 1), 5 atoms in the conventional cell
Cell: a = 4.380 Å, b = 4.412 Å, c = 5.845 Å, α = 71.63 °, β = 89.86 °, γ = 89.79 °
Rb ×1 at 0.9986 0.1056 0.0862; neighbours 8 F at 2.84–3.24 Å
Sn ×1 at 0.4992 0.4267 0.5049; neighbours 5 F at 2.03–2.40 Å
F ×1 at 0.0022 0.4754 0.4174; neighbours 2 Sn at 2.23–2.26 Å, 2 Rb at 2.84–2.90 Å
F ×1 at 0.5030 0.5485 0.1397; neighbours 1 Sn at 2.03 Å, 4 Rb at 3.00–3.24 Å
F ×1 at 0.4970 0.9337 0.4117; neighbours 2 Sn at 2.13–2.40 Å, 2 Rb at 2.84 Å
Volume 107.2 Å³ per formula unit, formation energy -13.11 eV per formula unit

### Na3LaYP3O12
Space group P1 (No. 1), 80 atoms in the conventional cell
Cell: a = 9.081 Å, b = 9.221 Å, c = 12.892 Å, α = 89.32 °, β = 89.25 °, γ = 89.53 °
Na: neighbours 6 to 8 O at 2.14–2.95 Å
La: neighbours 7 to 8 O at 2.33–2.75 Å
Y: neighbours 7 O at 2.19–2.69 Å
P: neighbours 4 O at 1.52–1.56 Å
O: neighbours 1 P at 1.52–1.56 Å, 0 to 3 Na at 2.14–2.95 Å, 0 to 2 La at 2.33–2.75 Å, 0 to 2 Y at 2.19–2.69 Å
Volume 269.8 Å³ per formula unit, formation energy -60.32 eV per formula unit

### CsSr3
Space group I4/mmm (No. 139), 8 atoms in the conventional cell
Cell: a = 6.333 Å, c = 12.354 Å
Cs ×2 at 0.0000 0.0000 0.0000; neighbours 12 Sr at 4.42–4.48 Å
Sr ×4 at 0.0000 0.5000 0.2500; neighbours 8 Sr at 4.42–4.48 Å, 4 Cs at 4.42 Å
Sr ×2 at 0.5000 0.5000 0.0000; neighbours 8 Sr at 4.42 Å, 4 Cs at 4.48 Å
Volume 247.7 Å³ per formula unit, formation energy 0.59 eV per formula unit
Same arrangement of atoms: Al3Ge, Ba3Er, AgGa3, SmHo3

### UCu5Sn
Space group P6_3/mmc (No. 194), 28 atoms in the conventional cell
Cell: a = 4.961 Å, c = 20.166 Å
U ×2 at 0.3333 0.6667 0.7500; neighbours 18 Cu at 2.86–3.23 Å, 2 Sn at 3.31 Å
U ×2 at 0.0000 0.0000 0.5000; neighbours 12 Cu at 3.00–3.29 Å, 6 Sn at 3.35 Å
Cu ×2 at 0.0000 0.0000 0.7500; neighbours 9 Cu at 2.52–2.86 Å, 3 U at 2.86 Å
Cu ×12 at 0.3322 0.1661 0.6471; neighbours 7 Cu at 2.47–2.54 Å, 2 Sn at 2.77 Å, 3 U at 3.23–3.29 Å
Cu ×4 at 0.6667 0.3333 0.5434; neighbours 3 Cu at 2.54 Å, 4 Sn at 2.60–2.99 Å, 3 U at 3.00 Å
Cu ×2 at 0.6667 0.3333 0.7500; neighbours 9 Cu at 2.52–2.86 Å, 3 U at 2.86 Å
Sn ×4 at 0.3333 0.6667 0.5857; neighbours 10 Cu at 2.60–2.99 Å, 4 U at 3.31–3.35 Å
Volume 107.4 Å³ per formula unit, formation energy -0.94 eV per formula unit

### Ba3ZrNb4O15
Space group P4bm (No. 100), 46 atoms in the conventional cell
Cell: a = 12.593 Å, c = 4.053 Å
Ba ×2 at 0.0000 0.0000 0.6633; neighbours 12 O at 2.73–2.86 Å
Ba ×4 at 0.1685 0.6685 0.6720; neighbours 15 O at 2.78–3.50 Å
Zr ×2 at 0.0000 0.5000 0.1858; neighbours 6 O at 2.02–2.09 Å
Nb ×8 at 0.0760 0.2134 0.1423; neighbours 6 O at 1.85–2.21 Å
O ×8 at 0.3347 0.0116 0.1891; neighbours 1 Nb at 1.89 Å, 1 Zr at 2.09 Å, 2 Ba at 2.78–2.88 Å
O ×4 at 0.2815 0.7815 0.1861; neighbours 2 Nb at 2.00 Å, 2 Ba at 2.82–2.90 Å
O ×2 at 0.0000 0.5000 0.6871; neighbours 2 Zr at 2.02 Å, 2 Ba at 3.00 Å
O ×8 at 0.0797 0.2065 0.6871; neighbours 2 Nb at 1.85–2.21 Å, 3 Ba at 2.79–3.50 Å
O ×8 at 0.1368 0.0680 0.1853; neighbours 2 Nb at 1.99–2.06 Å, 4 Ba at 2.73–3.46 Å
Volume 321.4 Å³ per formula unit, formation energy -73.85 eV per formula unit
Same arrangement of atoms: Ba3HfNb4O15, Ba3ZrTa4O15, Ba3TiNb4O15

### NbRu3
Space group Pm-3m (No. 221), 4 atoms in the conventional cell
Cell: a = 3.863 Å
Nb ×1 at 0.5000 0.5000 0.5000; neighbours 12 Ru at 2.73 Å, 6 Nb at 3.86 Å
Ru ×3 at 0.5000 0.0000 0.0000; neighbours 4 Nb at 2.73 Å, 8 Ru at 2.73 Å
Volume 57.6 Å³ per formula unit, formation energy -0.54 eV per formula unit
Same arrangement of atoms: NdIr3, PrSn3, UMn3, ScOs3

### CdRe2H4O10
Space group P-1 (No. 2), 68 atoms in the conventional cell
Cell: a = 8.059 Å, b = 8.386 Å, c = 14.523 Å, α = 84.49 °, β = 75.22 °, γ = 71.39 °
Cd ×2 at 0.0557 0.5907 0.6671; neighbours 5 O at 2.12–2.38 Å
Cd ×2 at 0.2880 0.7043 0.8601; neighbours 7 O at 2.25–2.42 Å
Re ×2 at 0.7132 0.4693 0.5976; neighbours 5 O at 1.70–2.69 Å
Re ×2 at 0.6933 0.8704 0.3873; neighbours 5 O at 1.70–2.11 Å
Re ×2 at 0.7728 0.9486 0.9499; neighbours 4 O at 1.72–1.74 Å
Re ×2 at 0.7946 0.4731 0.8988; neighbours 4 O at 1.71–1.74 Å
H ×2 at 0.3002 0.7366 0.6596; neighbours 1 O at 0.98 Å
H ×2 at 0.1369 0.8794 0.7135; neighbours 1 O at 1.01 Å
H ×2 at 0.3540 0.3478 0.8761; neighbours 1 O at 0.98 Å
H ×2 at 0.5005 0.3544 0.7834; neighbours 1 O at 0.97 Å
H ×2 at 0.2568 0.3431 0.7449; neighbours 1 O at 0.97 Å
H ×2 at 0.0345 0.1554 0.7478; neighbours 1 O at 0.97 Å
H ×2 at 0.5782 0.7803 0.7226; neighbours 1 O at 0.97 Å
H ×2 at 0.5224 0.9005 0.8066; neighbours 1 O at 0.98 Å
O ×2 at 0.7852 0.6058 0.6532; neighbours 1 Re at 1.77 Å, 1 Cd at 2.20 Å
O ×2 at 0.7410 0.7322 0.4795; neighbours 2 Re at 1.72–2.69 Å
O ×2 at 0.6408 0.0670 0.4328; neighbours 1 Re at 1.72 Å
O ×2 at 0.8546 0.3823 0.4904; neighbours 1 Re at 1.74 Å, 1 Cd at 2.23 Å
O ×2 at 0.4921 0.5615 0.5935; neighbours 1 Re at 1.72 Å
O ×2 at 0.4994 0.8712 0.3603; neighbours 1 Re at 1.70 Å
O ×2 at 0.2868 0.6941 0.3230; neighbours 1 Re at 1.70 Å
O ×2 at 0.8915 0.9301 0.2989; neighbours 1 H at 0.97 Å, 1 Re at 1.95 Å
O ×2 at 0.0018 0.8988 0.8959; neighbours 1 Re at 1.74 Å, 1 Cd at 2.32 Å
O ×2 at 0.7048 0.1215 0.0224; neighbours 1 Re at 1.73 Å, 1 Cd at 2.37 Å
O ×2 at 0.7287 0.7819 0.0197; neighbours 1 Re at 1.72 Å
O ×2 at 0.6489 0.9920 0.8647; neighbours 1 Re at 1.72 Å
O ×2 at 0.5679 0.5709 0.9070; neighbours 1 Re at 1.73 Å, 1 Cd at 2.42 Å
O ×2 at 0.8379 0.4254 0.0112; neighbours 1 Re at 1.74 Å, 1 Cd at 2.25 Å
O ×2 at 0.9186 0.6001 0.8335; neighbours 1 Re at 1.74 Å, 1 Cd at 2.38 Å
O ×2 at 0.8538 0.2881 0.8405; neighbours 1 Re at 1.71 Å
O ×2 at 0.1930 0.7524 0.7122; neighbours 2 H at 0.98–1.01 Å, 2 Cd at 2.23–2.42 Å
O ×2 at 0.3779 0.4122 0.8174; neighbours 2 H at 0.97 Å, 1 Cd at 2.42 Å
O ×2 at 0.1805 0.3372 0.7041; neighbours 1 H at 0.97 Å, 1 Re at 2.11 Å, 1 Cd at 2.12 Å
O ×2 at 0.4742 0.8414 0.7703; neighbours 2 H at 0.97 Å, 1 Cd at 2.26 Å
Volume 224.8 Å³ per formula unit, formation energy -23.31 eV per formula unit